# Relaxed crystal structures (calculated, ±0.7 kcal/mol per atom)

HgNCl3O
Space group Pnma (No. 62), 24 atoms in the conventional cell
Cell: a = 7.377 Å, b = 4.859 Å, c = 17.513 Å
Hg ×4 at 0.5412 0.2500 0.0911
N ×4 at 0.9891 0.7500 0.2151
Cl ×4 at 0.3717 0.2500 0.2028
Cl ×4 at 0.7427 0.7500 0.1382
Cl ×4 at 0.6872 0.2500 0.9739
O ×4 at 0.1149 0.7500 0.1820
Volume 157.0 Å³ per formula unit, formation energy -50 kcal/mol

---

HgNCl3O
Space group P-1 (No. 2), 24 atoms in the conventional cell
Cell: a = 4.321 Å, b = 7.841 Å, c = 17.425 Å, α = 90.05 °, β = 90.04 °, γ = 91.33 °
Hg ×2 at 0.2396 0.0855 0.0935
Hg ×2 at 0.2397 0.5842 0.4063
N ×2 at 0.0494 0.5658 0.1541
N ×2 at 0.0492 0.0644 0.3466
Cl ×2 at 0.2878 0.9354 0.2067
Cl ×2 at 0.2861 0.4323 0.2935
Cl ×2 at 0.7663 0.3167 0.1312
Cl ×2 at 0.7658 0.8146 0.3678
Cl ×2 at 0.2530 0.1830 0.9665
Cl ×2 at 0.2533 0.6841 0.5330
O ×2 at 0.2527 0.5740 0.1171
O ×2 at 0.2520 0.0716 0.3838
Volume 147.5 Å³ per formula unit, formation energy -49 kcal/mol